Crystal structures (computed, ±0.03 eV/atom)

LiAu4Se4Cl4O12
Space group P1 (No. 1), 25 atoms in the conventional cell
Cell: a = 4.156 Å, b = 9.566 Å, c = 11.135 Å, α = 84.23 °, β = 86.81 °, γ = 86.65 °
Li ×1 at 0.7499 0.2160 0.3607; neighbours 1 O at 1.99 Å, 3 Cl at 2.32–2.82 Å
Au ×1 at 0.9976 0.5991 0.1726; neighbours 3 O at 1.96–2.01 Å, 1 Cl at 2.27 Å
Au ×1 at 0.9976 0.0018 0.0008; neighbours 4 O at 1.96–2.00 Å
Au ×1 at 0.0193 0.4066 0.8166; neighbours 3 O at 1.97–2.03 Å, 1 Cl at 2.24 Å
Au ×1 at 0.0144 0.9835 0.5078; neighbours 2 O at 2.14–2.23 Å, 2 Cl at 2.32–2.44 Å
Se ×1 at 0.6791 0.8938 0.2610; neighbours 3 O at 1.70–1.72 Å
Se ×1 at 0.2251 0.7115 0.9023; neighbours 3 O at 1.71 Å
Se ×1 at 0.7783 0.3014 0.0852; neighbours 3 O at 1.68–1.72 Å
Se ×1 at 0.3207 0.1019 0.7411; neighbours 3 O at 1.68–1.73 Å
Cl ×1 at 0.3852 0.4761 0.6704; neighbours 1 Au at 2.24 Å
Cl ×1 at 0.6483 0.5109 0.3212; neighbours 1 Au at 2.27 Å, 1 Li at 2.82 Å
Cl ×1 at 0.2412 0.2128 0.4585; neighbours 2 Li at 2.32–2.36 Å, 1 Au at 2.44 Å
Cl ×1 at 0.7098 0.7859 0.5375; neighbours 1 Au at 2.32 Å
O ×1 at 0.6204 0.9716 0.1176; neighbours 1 Se at 1.72 Å, 1 Au at 2.00 Å
O ×1 at 0.6686 0.3511 0.9432; neighbours 1 Se at 1.68 Å, 1 Au at 2.03 Å
O ×1 at 0.0175 0.7861 0.2341; neighbours 1 Se at 1.72 Å, 1 Au at 1.99 Å
O ×1 at 0.0874 0.1780 0.0669; neighbours 1 Se at 1.71 Å, 1 Au at 1.97 Å
O ×1 at 0.0692 0.4141 0.1110; neighbours 1 Se at 1.72 Å, 1 Au at 1.96 Å
O ×1 at 0.9069 0.8265 0.9343; neighbours 1 Se at 1.72 Å, 1 Au at 1.96 Å
O ×1 at 0.3390 0.6588 0.0463; neighbours 1 Se at 1.72 Å, 1 Au at 2.01 Å
O ×1 at 0.9920 0.2181 0.7623; neighbours 1 Se at 1.73 Å, 1 Au at 1.97 Å
O ×1 at 0.8746 0.0227 0.3168; neighbours 1 Se at 1.70 Å, 1 Li at 1.99 Å, 1 Au at 2.23 Å
O ×1 at 0.9492 0.5943 0.8759; neighbours 1 Se at 1.71 Å, 1 Au at 1.97 Å
O ×1 at 0.3782 0.0339 0.8876; neighbours 1 Se at 1.72 Å, 1 Au at 1.99 Å
O ×1 at 0.1084 0.9747 0.6956; neighbours 1 Se at 1.68 Å, 1 Au at 2.14 Å
Volume 439.2 Å³ per formula unit, formation energy -0.611 eV/atom

LiAu4Se4Cl4O12
Space group P1 (No. 1), 25 atoms in the conventional cell
Cell: a = 4.194 Å, b = 9.978 Å, c = 10.665 Å, α = 80.12 °, β = 88.79 °, γ = 85.59 °
Li ×1 at 0.2637 0.0770 0.2244; neighbours 3 O at 1.86–1.97 Å, 1 Cl at 2.49 Å
Au ×1 at 0.0180 0.5827 0.1710; neighbours 3 O at 1.96–2.00 Å, 1 Cl at 2.27 Å
Au ×1 at 0.9555 0.0017 0.0006; neighbours 4 O at 2.06–2.28 Å
Au ×1 at 0.0017 0.4292 0.8042; neighbours 3 O at 1.97–2.02 Å, 1 Cl at 2.25 Å
Au ×1 at 0.0416 0.9909 0.5149; neighbours 2 O at 1.96–1.99 Å, 2 Cl at 2.26–2.30 Å
Se ×1 at 0.7413 0.8460 0.2900; neighbours 3 O at 1.68–1.75 Å
Se ×1 at 0.1865 0.7192 0.8905; neighbours 3 O at 1.69–1.73 Å
Se ×1 at 0.7657 0.3084 0.0888; neighbours 3 O at 1.69–1.71 Å
Se ×1 at 0.3176 0.1403 0.7352; neighbours 3 O at 1.67–1.74 Å
Cl ×1 at 0.3472 0.5083 0.6499; neighbours 1 Au at 2.25 Å
Cl ×1 at 0.6804 0.5066 0.3317; neighbours 1 Au at 2.27 Å
Cl ×1 at 0.3260 0.1718 0.4231; neighbours 1 Au at 2.30 Å, 1 Li at 2.49 Å
Cl ×1 at 0.7534 0.8128 0.5957; neighbours 1 Au at 2.26 Å
O ×1 at 0.5952 0.9533 0.1618; neighbours 1 Se at 1.68 Å, 1 Li at 1.97 Å, 1 Au at 2.28 Å
O ×1 at 0.6686 0.3603 0.9347; neighbours 1 Se at 1.69 Å, 1 Au at 2.02 Å
O ×1 at 0.0544 0.7604 0.2262; neighbours 1 Se at 1.70 Å, 1 Au at 1.98 Å
O ×1 at 0.0340 0.1719 0.0851; neighbours 1 Se at 1.70 Å, 1 Li at 1.86 Å, 1 Au at 2.10 Å
O ×1 at 0.0703 0.4058 0.1132; neighbours 1 Se at 1.71 Å, 1 Au at 1.96 Å
O ×1 at 0.8842 0.8254 0.9315; neighbours 1 Se at 1.69 Å, 1 Au at 2.06 Å
O ×1 at 0.3394 0.6436 0.0361; neighbours 1 Se at 1.72 Å, 1 Au at 2.00 Å
O ×1 at 0.9879 0.2525 0.7441; neighbours 1 Se at 1.72 Å, 1 Au at 1.98 Å
O ×1 at 0.9933 0.9595 0.3375; neighbours 1 Se at 1.75 Å, 1 Li at 1.94 Å, 1 Au at 1.99 Å
O ×1 at 0.9170 0.6049 0.8641; neighbours 1 Se at 1.73 Å, 1 Au at 1.97 Å
O ×1 at 0.3686 0.0630 0.8861; neighbours 1 Se at 1.67 Å, 1 Au at 2.16 Å
O ×1 at 0.0912 0.0171 0.6917; neighbours 1 Se at 1.74 Å, 1 Au at 1.96 Å
Volume 438.4 Å³ per formula unit, formation energy -0.631 eV/atom

LiAu4Se4Cl4O12
Space group P1 (No. 1), 25 atoms in the conventional cell
Cell: a = 4.134 Å, b = 9.839 Å, c = 10.767 Å, α = 98.23 °, β = 90.52 °, γ = 92.00 °
Li ×1 at 0.8518 0.4380 0.5356; neighbours 4 Cl at 2.31–2.43 Å
Au ×1 at 0.0144 0.5836 0.8163; neighbours 3 O at 2.08–2.14 Å, 1 Cl at 2.47 Å
Au ×1 at 0.9925 0.9949 0.0036; neighbours 4 O at 1.97–2.00 Å
Au ×1 at 0.0019 0.4156 0.1808; neighbours 3 O at 1.96–1.99 Å, 1 Cl at 2.28 Å
Au ×1 at 0.0098 0.0095 0.5043; neighbours 2 O at 1.97 Å, 2 Cl at 2.27–2.30 Å
Se ×1 at 0.2928 0.8764 0.7379; neighbours 3 O at 1.68–1.74 Å
Se ×1 at 0.7746 0.7081 0.0960; neighbours 3 O at 1.67–1.74 Å
Se ×1 at 0.2077 0.2789 0.9062; neighbours 3 O at 1.67–1.73 Å
Se ×1 at 0.7017 0.1278 0.2657; neighbours 3 O at 1.69–1.72 Å
Cl ×1 at 0.6667 0.4979 0.3389; neighbours 1 Au at 2.28 Å, 1 Li at 2.40 Å
Cl ×1 at 0.3456 0.5062 0.6317; neighbours 2 Li at 2.31–2.42 Å, 1 Au at 2.47 Å
Cl ×1 at 0.7141 0.2015 0.5614; neighbours 1 Au at 2.30 Å, 1 Li at 2.43 Å
Cl ×1 at 0.2895 0.8169 0.4478; neighbours 1 Au at 2.27 Å
O ×1 at 0.3595 0.9589 0.8875; neighbours 1 Se at 1.71 Å, 1 Au at 1.98 Å
O ×1 at 0.3338 0.3485 0.0560; neighbours 1 Se at 1.73 Å, 1 Au at 1.99 Å
O ×1 at 0.9660 0.7753 0.7555; neighbours 1 Se at 1.68 Å, 1 Au at 2.10 Å
O ×1 at 0.9003 0.1674 0.9400; neighbours 1 Se at 1.73 Å, 1 Au at 1.97 Å
O ×1 at 0.9367 0.3885 0.8668; neighbours 1 Se at 1.67 Å, 1 Au at 2.08 Å
O ×1 at 0.0845 0.8230 0.0704; neighbours 1 Se at 1.73 Å, 1 Au at 1.98 Å
O ×1 at 0.6490 0.6461 0.9503; neighbours 1 Se at 1.67 Å, 1 Au at 2.14 Å
O ×1 at 0.0268 0.2344 0.2419; neighbours 1 Se at 1.72 Å, 1 Au at 1.99 Å
O ×1 at 0.0915 0.0106 0.6852; neighbours 1 Se at 1.74 Å, 1 Au at 1.97 Å
O ×1 at 0.0731 0.5956 0.1250; neighbours 1 Se at 1.74 Å, 1 Au at 1.96 Å
O ×1 at 0.6282 0.0381 0.1215; neighbours 1 Se at 1.69 Å, 1 Au at 2.00 Å
O ×1 at 0.9348 0.0083 0.3215; neighbours 1 Se at 1.72 Å, 1 Au at 1.99 Å
Volume 433.1 Å³ per formula unit, formation energy -0.622 eV/atom